Relaxed crystal structures (calculated, from a machine-learned potential, ±0.03 eV/atom)

Li9Co5Mn2O16
Space group Cm (No. 8), 64 atoms in the conventional cell
Cell: a = 14.770 Å, b = 2.813 Å, c = 12.391 Å, β = 91.33 °
Li ×2 at 0.0608 0.5000 0.1795; neighbours 6 O at 1.94–2.18 Å
Li ×2 at 0.1908 0.5000 0.5694; neighbours 6 O at 2.00–2.14 Å
Li ×2 at 0.3095 0.5000 0.9539; neighbours 6 O at 1.93–2.31 Å
Li ×2 at 0.4285 0.5000 0.2894; neighbours 6 O at 1.95–2.36 Å
Li ×2 at 0.0625 0.0000 0.6914; neighbours 6 O at 2.00–2.12 Å
Li ×2 at 0.1966 0.0000 0.0664; neighbours 6 O at 1.88–2.22 Å
Li ×2 at 0.3193 0.0000 0.4353; neighbours 6 O at 1.94–2.17 Å
Li ×2 at 0.4355 0.0000 0.8130; neighbours 6 O at 1.96–2.12 Å
Li ×2 at 0.3674 0.0000 0.1237; neighbours 6 O at 1.96–2.13 Å
Mn ×2 at 0.4968 0.5000 0.0033; neighbours 6 O at 1.77–2.01 Å, 2 Mn at 2.81 Å
Mn ×2 at 0.1257 0.0000 0.3757; neighbours 6 O at 1.86–1.93 Å, 2 Mn at 2.81 Å
Co ×2 at 0.2509 0.0000 0.7503; neighbours 6 O at 1.90–1.93 Å
Co ×2 at 0.4997 0.0000 0.5010; neighbours 6 O at 1.89–1.94 Å
Co ×2 at 0.1254 0.5000 0.8735; neighbours 6 O at 1.91 Å
Co ×2 at 0.2524 0.5000 0.2489; neighbours 6 O at 1.85–2.04 Å
Co ×2 at 0.3755 0.5000 0.6253; neighbours 6 O at 1.90–1.92 Å
O ×2 at 0.0863 0.5000 0.0191; neighbours 1 Co at 1.91 Å, 2 Mn at 1.94 Å, 3 Li at 2.03–2.22 Å
O ×2 at 0.2098 0.5000 0.4047; neighbours 2 Mn at 1.91 Å, 1 Co at 2.04 Å, 3 Li at 2.07–2.17 Å
O ×2 at 0.3372 0.5000 0.7708; neighbours 3 Co at 1.90 Å, 3 Li at 2.08–2.31 Å
O ×2 at 0.4751 0.5000 0.1434; neighbours 1 Mn at 1.77 Å, 5 Li at 1.94–2.13 Å
O ×2 at 0.0873 0.0000 0.5237; neighbours 2 Co at 1.93 Å, 1 Mn at 1.93 Å, 3 Li at 2.12–2.14 Å
O ×2 at 0.2117 0.0000 0.8953; neighbours 3 Co at 1.90 Å, 3 Li at 2.13 Å
O ×2 at 0.3345 0.0000 0.2803; neighbours 2 Co at 1.89 Å, 4 Li at 1.94–2.01 Å
O ×2 at 0.4624 0.0000 0.6461; neighbours 3 Co at 1.89–1.92 Å, 3 Li at 2.11 Å
O ×2 at 0.0392 0.5000 0.3527; neighbours 2 Mn at 1.92 Å, 1 Co at 1.94 Å, 3 Li at 2.18–2.28 Å
O ×2 at 0.1640 0.5000 0.7273; neighbours 3 Co at 1.91 Å, 3 Li at 2.00–2.10 Å
O ×2 at 0.2763 0.5000 0.1033; neighbours 1 Co at 1.85 Å, 5 Li at 1.88–1.96 Å
O ×2 at 0.4147 0.5000 0.4791; neighbours 3 Co at 1.90–1.92 Å, 3 Li at 2.06–2.36 Å
O ×2 at 0.0387 0.0000 0.8498; neighbours 2 Co at 1.92 Å, 3 Li at 2.00–2.12 Å, 1 Mn at 2.01 Å
O ×2 at 0.1609 0.0000 0.2329; neighbours 1 Mn at 1.86 Å, 2 Co at 1.96 Å, 3 Li at 2.13 Å
O ×2 at 0.2892 0.0000 0.6026; neighbours 3 Co at 1.91 Å, 3 Li at 2.06–2.13 Å
O ×2 at 0.4153 0.0000 0.9687; neighbours 2 Mn at 1.89 Å, 4 Li at 1.96–2.11 Å
Volume 257.3 Å³ per formula unit, formation energy -1.886 eV/atom

Li4Co2MnO7
Space group Cm (No. 8), 56 atoms in the conventional cell
Cell: a = 12.261 Å, b = 2.825 Å, c = 13.989 Å, β = 109.95 °
Li ×2 at 0.1404 0.0000 0.2227; neighbours 6 O at 1.97–2.18 Å
Li ×2 at 0.5209 0.5000 0.5159; neighbours 6 O at 1.99–2.38 Å
Li ×2 at 0.8513 0.0000 0.7728; neighbours 6 O at 1.90–2.27 Å
Li ×2 at 0.5859 0.0000 0.3774; neighbours 6 O at 1.84–2.40 Å
Li ×2 at 0.4142 0.0000 0.6325; neighbours 6 O at 2.04–2.31 Å
Li ×2 at 0.7783 0.5000 0.9165; neighbours 6 O at 1.99–2.24 Å
Li ×2 at 0.2147 0.5000 0.0674; neighbours 6 O at 2.01–2.14 Å
Li ×2 at 0.7130 0.0000 0.5682; neighbours 6 O at 2.00–2.09 Å
Mn ×2 at 0.9995 0.0000 0.9998; neighbours 6 O at 1.89–1.95 Å
Mn ×2 at 0.3572 0.5000 0.2856; neighbours 6 O at 1.86–1.96 Å
Co ×2 at 0.5703 0.0000 0.8571; neighbours 6 O at 1.88–1.97 Å
Co ×2 at 0.4269 0.0000 0.1408; neighbours 6 O at 1.90–1.93 Å
Co ×2 at 0.2863 0.0000 0.4314; neighbours 6 O at 1.85–2.02 Å
Co ×2 at 0.6445 0.5000 0.7138; neighbours 6 O at 1.81–1.97 Å
O ×2 at 0.0613 0.5000 0.0999; neighbours 1 Co at 1.92 Å, 2 Mn at 1.95 Å, 3 Li at 2.08–2.18 Å
O ×2 at 0.4194 0.0000 0.3769; neighbours 2 Mn at 1.88 Å, 1 Co at 2.02 Å, 3 Li at 2.04–2.38 Å
O ×2 at 0.7770 0.5000 0.6834; neighbours 1 Co at 1.81 Å, 5 Li at 1.90–2.09 Å
O ×2 at 0.4852 0.5000 0.2356; neighbours 2 Co at 1.90 Å, 1 Mn at 1.92 Å, 3 Li at 1.97–2.40 Å
O ×2 at 0.3539 0.5000 0.5203; neighbours 2 Co at 1.88 Å, 4 Li at 2.05–2.07 Å
O ×2 at 0.7009 0.0000 0.8159; neighbours 3 Co at 1.88–1.96 Å, 3 Li at 1.99–2.13 Å
O ×2 at 0.6319 0.5000 0.9593; neighbours 1 Mn at 1.89 Å, 2 Co at 1.97 Å, 3 Li at 2.07 Å
O ×2 at 0.2263 0.5000 0.3241; neighbours 1 Mn at 1.86 Å, 2 Co at 2.01 Å, 3 Li at 2.02–2.10 Å
O ×2 at 0.5771 0.0000 0.6243; neighbours 2 Co at 1.88 Å, 4 Li at 2.01–2.07 Å
O ×2 at 0.9376 0.5000 0.9040; neighbours 2 Mn at 1.92 Å, 1 Co at 1.95 Å, 3 Li at 2.02–2.27 Å
O ×2 at 0.6511 0.5000 0.4619; neighbours 5 Li at 1.84–2.00 Å, 1 Co at 1.85 Å
O ×2 at 0.5128 0.5000 0.7643; neighbours 3 Co at 1.88–1.97 Å, 3 Li at 2.02–2.31 Å
O ×2 at 0.3673 0.5000 0.0433; neighbours 1 Mn at 1.92 Å, 2 Co at 1.93 Å, 3 Li at 2.01–2.24 Å
O ×2 at 0.2948 0.0000 0.1848; neighbours 1 Co at 1.92 Å, 2 Mn at 1.96 Å, 3 Li at 2.13 Å
Volume 113.9 Å³ per formula unit, formation energy -1.850 eV/atom

Li9Co5Mn2O16
Space group P-1 (No. 2), 32 atoms in the conventional cell
Cell: a = 4.850 Å, b = 5.629 Å, c = 9.935 Å, α = 73.56 °, β = 80.58 °, γ = 89.98 °
Li ×2 at 0.2548 0.8829 0.2392; neighbours 6 O at 1.94–2.17 Å
Li ×2 at 0.2478 0.8560 0.7648; neighbours 6 O at 1.97–2.25 Å
Li ×2 at 0.2426 0.3837 0.2291; neighbours 6 O at 1.92–2.27 Å
Li ×2 at 0.2474 0.3789 0.7673; neighbours 6 O at 1.96–2.26 Å
Li ×1 at 0.0000 0.5000 0.0000; neighbours 6 O at 2.01–2.02 Å
Mn ×1 at 0.0000 0.0000 0.0000; neighbours 6 O at 1.90 Å
Mn ×1 at 0.0000 0.5000 0.5000; neighbours 6 O at 1.90 Å
Co ×1 at 0.0000 0.0000 0.5000; neighbours 6 O at 1.90–1.92 Å
Co ×2 at 0.5002 0.2536 0.9999; neighbours 6 O at 1.89–1.96 Å
Co ×2 at 0.4999 0.2492 0.4993; neighbours 6 O at 1.89–1.93 Å
O ×2 at 0.1319 0.7068 0.1147; neighbours 1 Mn at 1.90 Å, 1 Co at 1.93 Å, 4 Li at 1.95–2.01 Å
O ×2 at 0.1281 0.6940 0.6096; neighbours 1 Mn at 1.91 Å, 2 Co at 1.92 Å, 3 Li at 2.15 Å
O ×2 at 0.6337 0.9443 0.1115; neighbours 1 Mn at 1.91 Å, 2 Co at 1.95 Å, 3 Li at 2.02 Å
O ×2 at 0.6300 0.9485 0.6061; neighbours 3 Co at 1.89 Å, 3 Li at 2.16–2.27 Å
O ×2 at 0.1317 0.1792 0.1144; neighbours 1 Mn at 1.90 Å, 1 Co at 1.93 Å, 4 Li at 1.94–2.01 Å
O ×2 at 0.1302 0.1976 0.6074; neighbours 1 Mn at 1.90 Å, 2 Co at 1.91 Å, 3 Li at 2.17–2.26 Å
O ×2 at 0.6075 0.4428 0.1142; neighbours 2 Co at 1.89 Å, 4 Li at 1.92–2.02 Å
O ×2 at 0.6329 0.4443 0.6083; neighbours 1 Mn at 1.90 Å, 2 Co at 1.92 Å, 3 Li at 2.16–2.26 Å
Volume 256.3 Å³ per formula unit, formation energy -1.902 eV/atom